## Crystal structure (calculated, machine-learned potential, ±0.05 eV per atom)

CeCuGe2
Space group Cmcm (No. 63), 16 atoms in the conventional cell
Cell: a = 4.273 Å, b = 17.138 Å, c = 4.175 Å
Ce ×4 at 0.5000 0.1045 0.7500; neighbours 10 Ge at 3.19–3.30 Å, 5 Cu at 3.23–3.75 Å, 6 Ce at 4.15–4.27 Å
Cu ×4 at 0.5000 0.3236 0.7500; neighbours 5 Ge at 2.35–2.47 Å, 5 Ce at 3.23–3.75 Å
Ge ×4 at 0.5000 0.4607 0.7500; neighbours 1 Cu at 2.35 Å, 2 Ge at 2.48 Å, 6 Ce at 3.19–3.26 Å
Ge ×4 at 0.0000 0.2515 0.7500; neighbours 4 Cu at 2.45–2.47 Å, 4 Ce at 3.23–3.30 Å
Volume 76.4 Å³ per formula unit, formation energy -2.74 eV per formula unit

## Crystal structures (±0.05 eV/atom)

CuCeGeH
Space group P-3m1 (No. 164), 8 atoms in the conventional cell
Cell: a = 4.158 Å, c = 8.305 Å
Ce ×1 at 0.0000 0.0000 0.0000; neighbours 6 Ge at 3.03 Å, 6 Cu at 3.23 Å, 8 Ce at 4.15 Å
Ce ×1 at 0.0000 0.0000 0.5000; neighbours 6 H at 2.42 Å, 6 Ge at 3.33 Å, 2 Ce at 4.15 Å
Cu ×2 at 0.3333 0.6667 0.7395; neighbours 1 H at 1.69 Å, 3 Ge at 2.42 Å, 3 Ce at 3.23 Å
Ge ×2 at 0.3333 0.6667 0.2225; neighbours 3 Cu at 2.42 Å, 6 Ce at 3.03–3.33 Å
H ×2 at 0.3333 0.6667 0.5365; neighbours 1 Cu at 1.69 Å, 3 Ce at 2.42 Å
Volume 62.2 Å³ per formula unit, formation energy -0.649 eV/atom

---

CuCe3GeSe7
Space group P6_3 (No. 173), 24 atoms in the conventional cell
Cell: a = 10.590 Å, c = 6.057 Å
Ce ×6 at 0.7732 0.1291 0.2478; neighbours 8 Se at 2.95–3.25 Å
Cu ×2 at 0.0000 0.0000 0.2214; neighbours 3 Se at 2.38 Å
Ge ×2 at 0.3333 0.6667 0.3322; neighbours 4 Se at 2.31–2.36 Å
Se ×6 at 0.5189 0.0995 0.9866; neighbours 1 Ge at 2.36 Å, 3 Ce at 3.00–3.17 Å
Se ×6 at 0.1634 0.9070 0.2341; neighbours 1 Cu at 2.38 Å, 4 Ce at 2.95–3.25 Å
Se ×2 at 0.3333 0.6667 0.9501; neighbours 1 Ge at 2.31 Å, 3 Ce at 3.15 Å
Volume 294.1 Å³ per formula unit, formation energy -1.604 eV/atom
Same arrangement of atoms: AgCe3SiS7, CuTb3GeSe7, CuDy3GeSe7, AgCe3SiSe7